## Relaxed crystal structures (calculated, from a machine-learned potential, ±0.7 kcal/mol per atom)

Ni3Se4
Space group C2/m (No. 12), 14 atoms in the conventional cell
Cell: a = 11.968 Å, b = 3.621 Å, c = 6.160 Å, β = 119.81 °
Ni ×2; neighbours 6 Se at 2.44–2.48 Å
Ni ×4; neighbours 6 Se at 2.39–2.50 Å
Se ×4; neighbours 4 Ni at 2.39–2.44 Å
Se ×4; neighbours 5 Ni at 2.46–2.50 Å
Volume 115.8 Å³ per formula unit, formation energy -63 kcal/mol

---

NiSe2
Space group Pnnm (No. 58), 6 atoms in the conventional cell
Cell: a = 4.892 Å, b = 5.946 Å, c = 3.678 Å
Ni ×2; neighbours 6 Se at 2.46 Å
Se ×4; neighbours 1 Se at 2.42 Å, 3 Ni at 2.46 Å
Volume 53.5 Å³ per formula unit, formation energy -24 kcal/mol